# Lowest-energy products of mixtures of solids, 0 K (computed, from a machine-learned potential)

ZnBr2 + Os: no products of lower energy found

FeBr3 + TbBr3: no products of lower energy found

2 ZnBr2 + Th → 2 Zn + ThBr4   -3.17 ± 0.14 eV
IrSe2 + OsSe2: no products of lower energy found
NbBr5 + PmBr3: no products of lower energy found
PtSe2 + Np2Se5: no products of lower energy found
CrI3 + ScI3: no products of lower energy found
Hg2Br2 + GdBr3: no products of lower energy found
CeCl3 + Bi: no products of lower energy found
Ac2O3 + 2 Sm → 2 Ac + Sm2O3   -0.54 ± 0.14 eV